# Crystal structures (computed, machine-learned potential, ±0.05 eV/atom)

FeBiSbS4
Space group Pnma (No. 62), 28 atoms in the conventional cell
Cell: a = 11.511 Å, b = 3.804 Å, c = 14.132 Å
Fe ×4 at 0.8203 0.2500 0.8314; neighbours 6 S at 2.39–2.65 Å
Bi ×4 at 0.0430 0.7500 0.6114; neighbours 5 S at 2.51–3.22 Å
Sb ×4 at 0.1420 0.2500 0.9390; neighbours 3 S at 2.48–2.60 Å
S ×4 at 0.4534 0.7500 0.5964; neighbours 1 Sb at 2.48 Å, 2 Fe at 2.65 Å
S ×4 at 0.7299 0.2500 0.9918; neighbours 1 Fe at 2.49 Å, 2 Sb at 2.60 Å, 2 Bi at 3.22 Å
S ×4 at 0.2029 0.7500 0.7323; neighbours 2 Fe at 2.50 Å, 1 Bi at 2.51 Å
S ×4 at 0.0814 0.7500 0.3179; neighbours 1 Fe at 2.39 Å, 2 Bi at 2.58 Å
Volume 154.7 Å³ per formula unit, formation energy -0.327 eV/atom

Sm6Fe13Bi
Space group I4/mcm (No. 140), 80 atoms in the conventional cell
Cell: a = 8.009 Å, c = 23.025 Å
Sm ×8 at 0.5000 0.5000 0.1053; neighbours 12 Fe at 2.99–3.22 Å, 1 Bi at 3.33 Å, 5 Sm at 3.54–4.85 Å
Sm ×16 at 0.6606 0.1606 0.3135; neighbours 4 Fe at 2.91–3.28 Å, 2 Bi at 3.34 Å, 10 Sm at 3.54–4.25 Å
Fe ×4 at 0.0000 0.5000 0.0000; neighbours 12 Fe at 2.40–2.57 Å
Fe ×16 at 0.7082 0.5670 0.0000; neighbours 11 Fe at 2.40–3.50 Å, 2 Sm at 2.99 Å
Fe ×16 at 0.6778 0.1778 0.4398; neighbours 9 Fe at 2.44–2.77 Å, 3 Sm at 2.91–3.13 Å
Fe ×16 at 0.8846 0.3846 0.4039; neighbours 7 Fe at 2.48–2.65 Å, 5 Sm at 3.06–3.28 Å
Bi ×4 at 0.0000 0.0000 0.2500; neighbours 10 Sm at 3.33 Å
Volume 369.2 Å³ per formula unit, formation energy -0.134 eV/atom
Same arrangement of atoms: Pr6Fe13Cu, Nd6Fe13Pb, Pr6Fe13Sn, Nd6Fe13Ag

Tb6FeBi2
Space group P-62m (No. 189), 9 atoms in the conventional cell
Cell: a = 8.267 Å, c = 4.136 Å
Tb ×3 at 0.0000 0.7655 0.5000; neighbours 2 Fe at 2.83 Å, 2 Bi at 3.24 Å, 10 Tb at 3.36–4.14 Å
Tb ×3 at 0.6010 0.6010 0.0000; neighbours 4 Bi at 3.27 Å, 1 Fe at 3.30 Å, 12 Tb at 3.54–4.38 Å
Fe ×1 at 0.0000 0.0000 0.0000; neighbours 9 Tb at 2.83–3.30 Å
Bi ×2 at 0.6667 0.3333 0.5000; neighbours 9 Tb at 3.24–3.27 Å
Volume 244.8 Å³ per formula unit, formation energy -0.546 eV/atom
Same arrangement of atoms: Zr6PtSb2, Ho6CoTe2, Ho6FeSb2, Sc6IrTe2

Ti4FeBi2
Space group I4/mcm (No. 140), 28 atoms in the conventional cell
Cell: a = 10.450 Å, c = 4.905 Å
Ti ×16 at 0.6964 0.5820 0.0000; neighbours 2 Fe at 2.54 Å, 4 Bi at 2.88–3.05 Å, 7 Ti at 2.98–3.27 Å
Fe ×4 at 0.0000 0.0000 0.2500; neighbours 2 Fe at 2.45 Å, 8 Ti at 2.54 Å
Bi ×8 at 0.8608 0.3608 0.0000; neighbours 8 Ti at 2.88–3.05 Å
Volume 133.9 Å³ per formula unit, formation energy -0.312 eV/atom
Same arrangement of atoms: Ti4MnBi2, Ti4CoBi2, V4SiSb2, Ti4NiBi2